## Polymorphs of Ba2LaMn2O7 (computed, ±1.9 kcal/mol)

A) Cmmm, 158.9 Å³ per formula unit, energy above the lowest 0.1 kcal/mol; a = 5.551 Å, b = 20.626 Å, c = 5.551 Å
   Ba: 9 O at 2.73–2.78 Å
   La: 12 O at 2.66–2.78 Å
   Mn: 6 O at 1.90–2.00 Å
   O: 1 to 2 Mn at 1.90–2.00 Å, 0 to 4 La at 2.66–2.78 Å, 0 to 5 Ba at 2.73–2.78 Å
B) I4/mmm, 158.6 Å³ per formula unit, energy above the lowest 0.2 kcal/mol; a = 3.920 Å, c = 20.649 Å
   Ba: 9 O at 2.74–2.77 Å
   La: 12 O at 2.66–2.77 Å
   Mn: 6 O at 1.91–1.96 Å
   O: 1 to 2 Mn at 1.91–1.96 Å, 0 to 5 Ba at 2.74–2.77 Å, 0 to 4 La at 2.66–2.77 Å
C) Cmcm, 158.9 Å³ per formula unit, energy above the lowest 0.0 kcal/mol; a = 5.554 Å, b = 20.613 Å, c = 5.553 Å
   Ba: 9 O at 2.73–2.78 Å
   La: 12 O at 2.66–2.78 Å
   Mn: 6 O at 1.90–2.01 Å
   O: 1 to 2 Mn at 1.90–2.01 Å, 0 to 4 La at 2.66–2.78 Å, 0 to 5 Ba at 2.73–2.78 Å


## Polymorphs of Ba2LaNbO6 (±6 kJ/mol)

A) Pn-3, 160.6 Å³ per formula unit, energy above the lowest 12.6 kJ/mol; a = 8.628 Å; origin choice 2
   Ba (0.250, 0.250, 0.250): 12 O at 3.05 Å
   Ba (0.750, 0.750, 0.250): 12 O at 2.74–3.37 Å
   La (0.500, 0.500, 0.500): 6 O at 2.37 Å
   Nb (0.000, 0.000, 0.000): 6 O at 1.99 Å
   O (0.976, 0.027, 0.228): 1 Nb at 1.99 Å, 1 La at 2.37 Å, 4 Ba at 2.74–3.37 Å

B) Fm-3m, 162.1 Å³ per formula unit, energy above the lowest 26.5 kJ/mol; a = 8.655 Å
   Ba (0.250, 0.750, 0.250): 12 O at 3.07 Å
   La (0.500, 0.000, 0.000): 6 O at 2.34 Å
   Nb (0.000, 0.000, 0.000): 6 O at 1.98 Å
   O (0.771, 0.000, 0.000): 1 Nb at 1.98 Å, 1 La at 2.34 Å, 4 Ba at 3.07 Å

C) C2/m, 159.4 Å³ per formula unit, energy above the lowest 0.0 kJ/mol; a = 10.474 Å, b = 6.059 Å, c = 6.143 Å, β = 125.1 °
   Ba (0.248, 0.000, 0.741): 12 O at 2.68–3.48 Å
   La (0.000, 0.000, 0.000): 6 O at 2.37 Å
   Nb (0.000, 0.500, 0.500): 6 O at 2.00 Å
   O (0.726, 0.000, 0.800): 1 Nb at 2.00 Å, 1 La at 2.38 Å, 4 Ba at 2.68–3.48 Å
   O (0.459, 0.769, 0.684): 1 Nb at 2.00 Å, 1 La at 2.37 Å, 4 Ba at 2.77–3.37 Å


## Polymorphs of Ba2LaTaO6 (±1.5 kcal/mol)

a) C2/m, 159.7 Å³ per formula unit, relative energy 0.0 kcal/mol
   Ba: 12 O at 2.68–3.48 Å
   La: 6 O at 2.37 Å
   Ta: 6 O at 2.00 Å
   O: 1 Ta at 2.00 Å, 1 La at 2.37 Å, 4 Ba at 2.77–3.37 Å
   O: 1 Ta at 2.00 Å, 1 La at 2.38 Å, 4 Ba at 2.68–3.48 Å
b) P2_1/c, 159.7 Å³ per formula unit, relative energy 0.0 kcal/mol
   Ba: 12 O at 2.68–3.47 Å
   La: 6 O at 2.37 Å
   Ta: 6 O at 2.00 Å
   O: 1 Ta at 2.00 Å, 1 La at 2.38 Å, 4 Ba at 2.68–3.47 Å
   O: 1 Ta at 2.00 Å, 1 La at 2.38 Å, 4 Ba at 2.73–3.46 Å
   O: 1 Ta at 2.00 Å, 1 La at 2.37 Å, 4 Ba at 2.76–3.38 Å
c) R-3, 159.7 Å³ per formula unit, relative energy 0.2 kcal/mol
   Ba: 12 O at 2.70–3.45 Å
   La: 6 O at 2.38 Å
   Ta: 6 O at 2.00 Å
   O: 1 Ta at 2.00 Å, 1 La at 2.38 Å, 4 Ba at 2.70–3.45 Å


## Polymorphs of Ba2LuBiO6

A) R-3, 152.1 Å³ per formula unit, relative energy 0.0 kcal/mol; a = 6.001 Å, c = 14.629 Å
   Ba (0.000, 0.000, 0.750): 12 O at 2.80–3.20 Å
   Lu (0.667, 0.333, 0.333): 6 O at 2.18 Å
   Bi (0.000, 0.000, 0.500): 6 O at 2.08 Å
   O (0.804, 0.129, 0.418): 1 Bi at 2.08 Å, 1 Lu at 2.18 Å, 4 Ba at 2.80–3.20 Å
B) Fm-3m, 152.4 Å³ per formula unit, relative energy 0.6 kcal/mol; a = 8.478 Å
   Ba (0.750, 0.750, 0.750): 12 O at 3.00 Å
   Lu (0.500, 0.000, 0.500): 6 O at 2.17 Å
   Bi (0.500, 0.500, 0.500): 6 O at 2.07 Å
   O (0.744, 0.000, 0.000): 1 Bi at 2.07 Å, 1 Lu at 2.17 Å, 4 Ba at 3.00 Å